## Crystal structure (calculated, from a machine-learned potential, ±0.03 eV per atom)

### CuNb2CS2
Space group P3m1 (No. 156), 6 atoms in the conventional cell
Cell: a = 3.332 Å, c = 9.070 Å
Nb ×1 at 0.6667 0.3333 0.1185
Nb ×1 at 0.0000 0.0000 0.8713
Cu ×1 at 0.6667 0.3333 0.4526
C ×1 at 0.3333 0.6667 0.9968
S ×1 at 0.6667 0.3333 0.6943
S ×1 at 0.0000 0.0000 0.3065
Volume 87.2 Å³ per formula unit, formation energy -5.22 eV per formula unit